Crystal structures (calculated, ±0.05 eV/atom)

### NaBa2Tl
Space group P4/mmm (No. 123), 4 atoms in the conventional cell
Cell: a = 6.094 Å, c = 4.302 Å
Ba ×2 at 0.5000 0.0000 0.0000; neighbours 4 Tl at 3.73 Å, 4 Na at 3.73 Å, 6 Ba at 4.30 Å
Na ×1 at 0.0000 0.0000 0.5000; neighbours 8 Ba at 3.73 Å
Tl ×1 at 0.5000 0.5000 0.5000; neighbours 8 Ba at 3.73 Å
Volume 159.8 Å³ per formula unit, formation energy -0.269 eV/atom
Same arrangement of atoms: MgLa2In, Ba2ZnHg, Sr2AgHg

### NaBaTl2
Space group Pmm2 (No. 25), 4 atoms in the conventional cell
Cell: a = 3.869 Å, b = 5.357 Å, c = 6.143 Å
Ba ×1 at 0.0000 0.0000 0.6898; neighbours 8 Tl at 3.48–3.67 Å, 4 Na at 3.68–4.50 Å, 4 Ba at 3.87–5.36 Å
Na ×1 at 0.0000 0.5000 0.1007; neighbours 6 Tl at 3.19–3.36 Å, 4 Ba at 3.68–4.50 Å, 2 Na at 3.87 Å
Tl ×1 at 0.5000 0.0000 0.1967; neighbours 2 Tl at 3.31 Å, 4 Na at 3.36 Å, 4 Ba at 3.59–3.67 Å
Tl ×1 at 0.5000 0.5000 0.5128; neighbours 2 Na at 3.19 Å, 2 Tl at 3.31 Å, 4 Ba at 3.48 Å
Volume 127.3 Å³ per formula unit, formation energy -0.315 eV/atom

### Ba2NdNbO6
Space group Fm-3m (No. 225), 40 atoms in the conventional cell
Cell: a = 8.554 Å
Ba ×8 at 0.7500 0.7500 0.7500; neighbours 12 O at 3.03 Å
Nd ×4 at 0.0000 0.0000 0.0000; neighbours 6 O at 2.29 Å
Nb ×4 at 0.5000 0.0000 0.0000; neighbours 6 O at 1.98 Å
O ×24 at 0.0000 0.5000 0.7680; neighbours 1 Nb at 1.98 Å, 1 Nd at 2.29 Å, 4 Ba at 3.03 Å
Volume 156.5 Å³ per formula unit, formation energy -3.350 eV/atom
Same arrangement of atoms: Sr2TiMoO6, Pb2FeTaO6, Sr2GdVO6, Ba2LaPuO6